# Relaxed crystal structures (calculated, machine-learned potential, ±1.2 kcal/mol per atom)

### Ho4ReGe8
Space group Pmm2 (No. 25), 13 atoms in the conventional cell
Cell: a = 3.972 Å, b = 4.137 Å, c = 15.887 Å
Ho ×1 at 0.0000 0.5000 0.0931; neighbours 10 Ge at 2.88–3.19 Å, 1 Re at 3.46 Å, 6 Ho at 3.71–4.14 Å
Ho ×1 at 0.0000 0.0000 0.6126; neighbours 10 Ge at 2.95–3.11 Å, 6 Ho at 3.89–4.14 Å
Ho ×1 at 0.5000 0.0000 0.4024; neighbours 10 Ge at 3.04–3.51 Å, 4 Re at 3.21 Å, 6 Ho at 3.89–4.14 Å
Ho ×1 at 0.5000 0.5000 0.8959; neighbours 10 Ge at 2.95–3.18 Å, 6 Ho at 3.71–4.14 Å
Re ×1 at 0.0000 0.5000 0.3112; neighbours 5 Ge at 2.42–2.46 Å, 5 Ho at 3.21–3.46 Å
Ge ×1 at 0.0000 0.5000 0.4663; neighbours 1 Re at 2.46 Å, 2 Ge at 2.58 Å, 6 Ho at 3.04–3.11 Å
Ge ×1 at 0.0000 0.0000 0.9399; neighbours 2 Ge at 2.63 Å, 6 Ho at 2.95–3.19 Å
Ge ×1 at 0.5000 0.0000 0.0480; neighbours 2 Ge at 2.63 Å, 6 Ho at 2.96–3.18 Å
Ge ×1 at 0.5000 0.5000 0.5695; neighbours 2 Ge at 2.58 Å, 6 Ho at 2.95–3.36 Å
Ge ×1 at 0.0000 0.0000 0.2284; neighbours 2 Re at 2.45 Å, 4 Ge at 2.87 Å, 4 Ho at 2.98–3.40 Å
Ge ×1 at 0.0000 0.5000 0.7512; neighbours 4 Ge at 2.87 Å, 4 Ho at 3.02–3.04 Å
Ge ×1 at 0.5000 0.5000 0.2241; neighbours 2 Re at 2.42 Å, 4 Ge at 2.87 Å, 4 Ho at 2.88–3.51 Å
Ge ×1 at 0.5000 0.0000 0.7574; neighbours 4 Ge at 2.87 Å, 4 Ho at 3.02–3.04 Å
Volume 261.0 Å³ per formula unit, formation energy -166 kcal/mol

### Mg6CoCu
Space group Amm2 (No. 38), 16 atoms in the conventional cell
Cell: a = 4.557 Å, b = 6.782 Å, c = 9.445 Å
Mg ×4 at 0.0000 0.2822 0.1365; neighbours 2 Co at 2.75 Å, 9 Mg at 2.82–3.48 Å, 2 Cu at 2.90–2.94 Å
Mg ×2 at 0.0000 0.5000 0.8822; neighbours 10 Mg at 2.82–3.36 Å, 2 Co at 3.03 Å, 2 Cu at 3.40 Å
Mg ×4 at 0.5000 0.2211 0.8621; neighbours 2 Cu at 2.76 Å, 9 Mg at 2.87–3.48 Å, 2 Co at 2.89–2.95 Å
Mg ×2 at 0.5000 0.5000 0.6210; neighbours 10 Mg at 2.87–3.36 Å, 2 Cu at 3.05 Å, 2 Co at 3.40 Å
Co ×2 at 0.5000 0.5000 0.0935; neighbours 12 Mg at 2.75–3.40 Å
Cu ×2 at 0.0000 0.5000 0.4060; neighbours 12 Mg at 2.76–3.40 Å
Volume 145.9 Å³ per formula unit, formation energy 16 kcal/mol

### Na6Zn3H6As4O19
Space group P2_13 (No. 198), 152 atoms in the conventional cell
Cell: a = 12.173 Å
Na ×12 at 0.5028 0.7563 0.0763; neighbours 6 O at 2.29–2.63 Å
Na ×12 at 0.5058 0.2415 0.8256; neighbours 6 O at 2.39–2.50 Å
Zn ×12 at 0.5101 0.2530 0.1249; neighbours 4 O at 1.90–1.99 Å
As ×4 at 0.5174 0.4826 0.9826; neighbours 4 O at 1.66–1.70 Å
As ×4 at 0.5324 0.5324 0.5324; neighbours 4 O at 1.65–1.69 Å
As ×4 at 0.7198 0.7802 0.2198; neighbours 4 O at 1.66–1.69 Å
As ×4 at 0.7315 0.2315 0.2685; neighbours 4 O at 1.65–1.69 Å
H ×12 at 0.5430 0.6800 0.8803; neighbours 1 O at 0.98 Å
H ×12 at 0.5676 0.8025 0.8696; neighbours 1 O at 0.97 Å
O ×12 at 0.5064 0.7513 0.8761; neighbours 2 H at 0.97 Å, 2 Na at 2.44–2.46 Å
O ×12 at 0.5071 0.0425 0.8349; neighbours 1 As at 1.69 Å, 1 Zn at 1.90 Å, 2 Na at 2.42–2.47 Å
O ×4 at 0.5460 0.9540 0.0460; neighbours 1 As at 1.65 Å, 3 Na at 2.49 Å
O ×12 at 0.5562 0.9184 0.6169; neighbours 1 As at 1.70 Å, 1 Zn at 1.99 Å, 1 Na at 2.39 Å
O ×4 at 0.5612 0.0612 0.4388; neighbours 1 As at 1.66 Å, 3 Na at 2.51 Å
O ×12 at 0.5915 0.8050 0.2676; neighbours 1 As at 1.69 Å, 1 Zn at 1.91 Å, 2 Na at 2.37–2.63 Å
O ×12 at 0.6294 0.1714 0.1956; neighbours 1 As at 1.69 Å, 1 Zn at 1.96 Å, 1 Na at 2.29 Å
O ×4 at 0.6904 0.6904 0.6904; neighbours 1 As at 1.65 Å, 3 Na at 2.48 Å
O ×4 at 0.7016 0.2984 0.7984; neighbours 1 As at 1.66 Å, 3 Na at 2.50 Å
Volume 450.9 Å³ per formula unit, formation energy -1510 kcal/mol
Same arrangement of atoms: Na6Zn3H6P4O19

### NaFeCSO7
Space group P1 (No. 1), 22 atoms in the conventional cell
Cell: a = 4.791 Å, b = 6.271 Å, c = 9.024 Å, α = 89.20 °, β = 86.57 °, γ = 85.04 °
Na ×1 at 0.0042 0.6333 0.1068; neighbours 6 O at 2.34–3.04 Å
Na ×1 at 0.0421 0.1059 0.8857; neighbours 6 O at 2.39–2.73 Å
Fe ×1 at 0.2503 0.2231 0.3343; neighbours 6 O at 1.95–2.07 Å
Fe ×1 at 0.7402 0.7485 0.6643; neighbours 6 O at 1.98–2.05 Å
C ×1 at 0.4566 0.2085 0.0860; neighbours 3 O at 1.23–1.33 Å
C ×1 at 0.5494 0.7675 0.9151; neighbours 3 O at 1.23–1.32 Å
S ×1 at 0.2777 0.7260 0.4284; neighbours 4 O at 1.46 Å
S ×1 at 0.7115 0.2530 0.5726; neighbours 4 O at 1.46 Å
O ×1 at 0.4496 0.7466 0.0428; neighbours 1 C at 1.23 Å, 2 Na at 2.34–2.78 Å
O ×1 at 0.1829 0.2557 0.1176; neighbours 1 C at 1.33 Å, 1 Fe at 2.01 Å, 2 Na at 2.45 Å
O ×1 at 0.5911 0.1683 0.2062; neighbours 1 C at 1.31 Å, 1 Fe at 1.95 Å
O ×1 at 0.1527 0.9185 0.3549; neighbours 1 S at 1.47 Å, 1 Fe at 2.01 Å, 1 Na at 3.04 Å
O ×1 at 0.2821 0.5500 0.3225; neighbours 1 S at 1.47 Å, 1 Fe at 2.07 Å, 1 Na at 2.45 Å
O ×1 at 0.8784 0.3056 0.4382; neighbours 1 S at 1.46 Å, 1 Fe at 1.99 Å
O ×1 at 0.5655 0.7581 0.4668; neighbours 1 S at 1.47 Å, 1 Fe at 2.01 Å
O ×1 at 0.4269 0.2146 0.5321; neighbours 1 S at 1.47 Å, 1 Fe at 2.02 Å
O ×1 at 0.1147 0.6746 0.5646; neighbours 1 S at 1.46 Å, 1 Fe at 1.98 Å
O ×1 at 0.8380 0.0597 0.6465; neighbours 1 S at 1.48 Å, 1 Fe at 2.05 Å, 1 Na at 2.45 Å
O ×1 at 0.6986 0.4286 0.6787; neighbours 1 S at 1.46 Å, 1 Fe at 2.03 Å
O ×1 at 0.4046 0.8165 0.7989; neighbours 1 C at 1.31 Å, 1 Fe at 1.98 Å, 1 Na at 2.50 Å
O ×1 at 0.8219 0.7389 0.8786; neighbours 1 C at 1.32 Å, 1 Fe at 1.99 Å, 2 Na at 2.35–2.62 Å
O ×1 at 0.5613 0.2027 0.9583; neighbours 1 C at 1.23 Å, 2 Na at 2.39–2.73 Å
Volume 134.8 Å³ per formula unit, formation energy -427 kcal/mol

### SrCl2O
Space group Pnma (No. 62), 16 atoms in the conventional cell
Cell: a = 10.120 Å, b = 4.717 Å, c = 7.824 Å
Sr ×4 at 0.1827 0.2500 0.8724; neighbours 2 O at 2.58 Å, 7 Cl at 2.97–3.07 Å
Cl ×4 at 0.1100 0.7500 0.1043; neighbours 4 Sr at 2.97–3.07 Å
Cl ×4 at 0.1137 0.7500 0.6467; neighbours 3 Sr at 2.98–3.03 Å
O ×4 at 0.2856 0.7500 0.8667; neighbours 2 Sr at 2.58 Å
Volume 93.4 Å³ per formula unit, formation energy -146 kcal/mol

### LiMnF4
Space group P2/c (No. 13), 12 atoms in the conventional cell
Cell: a = 4.480 Å, b = 5.410 Å, c = 5.203 Å, β = 93.79 °
Li ×2 at 0.5000 0.3534 0.2500; neighbours 6 F at 1.99–2.06 Å
Mn ×2 at 0.0000 0.8427 0.2500; neighbours 6 F at 1.82–2.15 Å
F ×4 at 0.7692 0.0976 0.0931; neighbours 2 Mn at 1.88–2.15 Å, 1 Li at 2.04 Å
F ×4 at 0.7456 0.6163 0.0977; neighbours 1 Mn at 1.82 Å, 2 Li at 1.99–2.06 Å
Volume 62.9 Å³ per formula unit, formation energy -402 kcal/mol

# Relaxed crystal structures (±5 kJ/mol per atom)

Ta3As
Space group C2/c (No. 15), 64 atoms in the conventional cell
Cell: a = 14.651 Å, b = 5.097 Å, c = 14.527 Å, β = 90.76 °
Ta ×8 at 0.4351 0.9981 0.6700; neighbours 4 As at 2.62–2.66 Å, 11 Ta at 2.89–3.67 Å
Ta ×8 at 0.4239 0.5137 0.8201; neighbours 4 As at 2.60–2.66 Å, 11 Ta at 2.84–3.48 Å
Ta ×8 at 0.2610 0.2477 0.7023; neighbours 4 As at 2.60–3.59 Å, 11 Ta at 2.89–3.67 Å
Ta ×8 at 0.4517 0.7472 0.4911; neighbours 3 As at 2.59–3.12 Å, 11 Ta at 2.84–3.48 Å
Ta ×8 at 0.3413 0.7568 0.9948; neighbours 2 As at 2.60–2.67 Å, 12 Ta at 2.68–3.29 Å
Ta ×8 at 0.2455 0.7299 0.4086; neighbours 2 As at 2.61–2.65 Å, 12 Ta at 2.66–3.29 Å
As ×8 at 0.4028 0.5010 0.1379; neighbours 10 Ta at 2.59–3.59 Å
As ×8 at 0.1159 0.4841 0.1582; neighbours 9 Ta at 2.60–2.94 Å
Volume 67.8 Å³ per formula unit, formation energy -179 kJ/mol

Ba3CoRu2O9
Space group P6_3/mmc (No. 194), 30 atoms in the conventional cell
Cell: a = 5.731 Å, c = 14.087 Å
Ba ×2 at 0.0000 0.0000 0.2500; neighbours 12 O at 2.87–2.90 Å
Ba ×4 at 0.6667 0.3333 0.4095; neighbours 12 O at 2.87–2.93 Å
Co ×2 at 0.0000 0.0000 0.5000; neighbours 6 O at 2.06 Å
Ru ×4 at 0.6667 0.3333 0.6535; neighbours 6 O at 1.90–2.03 Å, 1 Ru at 2.72 Å
O ×6 at 0.4849 0.9699 0.2500; neighbours 2 Ru at 2.03 Å, 4 Ba at 2.87 Å
O ×12 at 0.1705 0.3409 0.4170; neighbours 1 Ru at 1.90 Å, 1 Co at 2.06 Å, 4 Ba at 2.87–2.93 Å
Volume 200.3 Å³ per formula unit, formation energy -2954 kJ/mol